## Ni5O4 polymorphs (computed, from a machine-learned potential, ±6 kJ/mol)

a) I4/m, 85.2 Å³ per formula unit, relative energy 0.0 kJ/mol; a = 6.456 Å, c = 4.090 Å
   Ni (0.286, 0.908, 0.500): 5 O at 2.03–2.15 Å
   Ni (0.500, 0.500, 0.500): 4 O at 2.03 Å
   O (0.701, 0.100, 0.000): 6 Ni at 2.03–2.15 Å
b) Cmmm, 95.6 Å³ per formula unit, relative energy 73.5 kJ/mol; a = 4.082 Å, b = 11.553 Å, c = 4.053 Å
   Ni (0.500, 0.356, 0.500): 5 O at 2.04–2.28 Å
   Ni (0.000, 0.338, 0.000): 5 O at 2.01–2.04 Å
   Ni (0.500, 0.000, 0.500): 2 O at 1.83 Å
   O (0.000, 0.163, 0.000): 5 Ni at 2.01–2.04 Å
   O (0.500, 0.158, 0.500): 6 Ni at 1.83–2.28 Å

* * *

## Ni6OF11 polymorphs (±7 meV/atom)

A) Amm2, 196.0 Å³ per formula unit, relative energy 0 meV/atom
   Ni: 4 to 6 F at 1.97–2.04 Å, 0 to 2 O at 1.87–1.94 Å
   O: 3 Ni at 1.87–1.94 Å
   F: 3 Ni at 1.97–2.04 Å

B) Cm, 196.3 Å³ per formula unit, relative energy 3 meV/atom
   Ni: 5 to 6 F at 1.97–2.04 Å, 0 to 1 O at 1.90–1.93 Å
   O: 3 Ni at 1.90–1.93 Å
   F: 3 Ni at 1.97–2.04 Å

C) Pm, 195.9 Å³ per formula unit, relative energy 0 meV/atom
   Ni: 0 to 2 O at 1.87–1.93 Å, 4 to 6 F at 1.97–2.05 Å
   O: 3 Ni at 1.87–1.93 Å
   F: 3 Ni at 1.97–2.05 Å

D) C2, 196.2 Å³ per formula unit, relative energy 2 meV/atom
   Ni: 0 to 1 O at 1.90–1.92 Å, 5 to 6 F at 1.98–2.02 Å
   O: 3 Ni at 1.90–1.92 Å
   F: 3 Ni at 1.98–2.02 Å

* * *

## Ni9S8 polymorphs (±11 kJ/mol)

A) I-42d, 243.2 Å³ per formula unit, energy above the lowest 118.9 kJ/mol; a = 9.358 Å, c = 22.216 Å
   Ni: 4 to 5 S at 2.19–2.40 Å
   S: 4 to 6 Ni at 2.19–2.40 Å
B) C222, 242.3 Å³ per formula unit, energy above the lowest 0.0 kJ/mol; a = 9.264 Å, b = 11.162 Å, c = 9.372 Å
   Ni: 4 to 5 S at 2.17–2.36 Å
   S: 5 Ni at 2.17–2.36 Å